# Relaxed crystal structure (computed, machine-learned potential, ±0.7 kcal/mol per atom)

### KNaCl2
Space group R-3m (No. 166), 12 atoms in the conventional cell
Cell: a = 4.150 Å, c = 20.697 Å
K ×3 at 0.3333 0.6667 0.1667; neighbours 6 Cl at 3.06 Å
Na ×3 at 0.6667 0.3333 0.3333; neighbours 6 Cl at 2.85 Å
Cl ×6 at 0.6667 0.3333 0.0744; neighbours 3 Na at 2.85 Å, 3 K at 3.06 Å
Volume 102.9 Å³ per formula unit, formation energy -201 kcal/mol